Relaxed crystal structures (computed, machine-learned potential, ±0.05 eV/atom)

### Dy2Hf2O7
Space group Fd-3m (No. 227), 88 atoms in the conventional cell, origin choice 2
Cell: a = 10.439 Å
Dy ×16 at 0.7500 0.5000 0.2500; neighbours 8 O at 2.26–2.50 Å
Hf ×16 at 0.7500 0.0000 0.2500; neighbours 6 O at 2.07 Å
O ×8 at 0.8750 0.3750 0.3750; neighbours 4 Dy at 2.26 Å
O ×48 at 0.8750 0.8750 0.1612; neighbours 2 Hf at 2.07 Å, 2 Dy at 2.50 Å
Volume 142.2 Å³ per formula unit, formation energy −3.884 eV/atom

---

### SmIr2Si2
Space group I4/mmm (No. 139), 10 atoms in the conventional cell
Cell: a = 4.157 Å, c = 9.913 Å
Sm ×2 at 0.0000 0.0000 0.0000; neighbours 10 Ir at 3.21–3.66 Å, 8 Si at 3.23 Å, 4 Sm at 4.16 Å
Si ×4 at 0.5000 0.0000 0.2500; neighbours 4 Ir at 2.39 Å, 4 Sm at 3.23 Å
Ir ×4 at 0.5000 0.5000 0.1306; neighbours 4 Si at 2.39 Å, 1 Ir at 2.59 Å, 5 Sm at 3.21–3.66 Å
Volume 85.6 Å³ per formula unit, formation energy −0.853 eV/atom

---

### UBr
Space group P-6m2 (No. 187), 2 atoms in the conventional cell
Cell: a = 3.450 Å, c = 4.713 Å
U ×1 at 0.0000 0.0000 0.0000; neighbours 6 Br at 3.09 Å
Br ×1 at 0.3333 0.6667 0.5000; neighbours 6 U at 3.09 Å
Volume 48.6 Å³ per formula unit, formation energy −0.683 eV/atom

---

### K3TlCPO7
Space group P2_1/m (No. 11), 26 atoms in the conventional cell
Cell: a = 5.597 Å, b = 7.130 Å, c = 10.054 Å, β = 91.52 °
K ×2 at 0.2408 0.2500 0.9215; neighbours 6 O at 2.73–2.82 Å
K ×4 at 0.7442 0.9976 0.7490; neighbours 7 O at 2.63–3.17 Å
Tl ×2 at 0.2297 0.7500 0.6183; neighbours 6 O at 2.38–2.72 Å
P ×2 at 0.2846 0.2500 0.5894; neighbours 4 O at 1.54 Å
C ×2 at 0.2521 0.7500 0.9273; neighbours 3 O at 1.29 Å
O ×2 at 0.7406 0.2500 0.9444; neighbours 1 C at 1.29 Å, 4 K at 2.66–2.82 Å
O ×2 at 0.0489 0.7500 0.8639; neighbours 1 C at 1.29 Å, 1 Tl at 2.69 Å, 3 K at 2.69–2.73 Å
O ×2 at 0.4482 0.7500 0.8628; neighbours 1 C at 1.29 Å, 3 K at 2.70–2.74 Å, 1 Tl at 2.72 Å
O ×4 at 0.2009 0.0777 0.6701; neighbours 1 P at 1.55 Å, 1 Tl at 2.40 Å, 3 K at 2.76–3.17 Å
O ×2 at 0.5600 0.2500 0.5859; neighbours 1 P at 1.54 Å, 1 Tl at 2.39 Å, 2 K at 2.63 Å
O ×2 at 0.8180 0.7500 0.5540; neighbours 1 P at 1.54 Å, 1 Tl at 2.38 Å, 2 K at 2.68 Å
Volume 200.6 Å³ per formula unit, formation energy −1.986 eV/atom

---

### Li17Cl5O6
Space group Pm (No. 6), 28 atoms in the conventional cell
Cell: a = 5.471 Å, b = 3.764 Å, c = 16.397 Å, β = 92.95 °
Li ×1 at 0.2674 0.0000 0.9096; neighbours 2 O at 1.89–1.94 Å, 4 Cl at 2.58–2.89 Å
Li ×1 at 0.2421 0.0000 0.5656; neighbours 2 O at 1.86–1.98 Å, 2 Cl at 2.50 Å
Li ×1 at 0.3341 0.0000 0.2408; neighbours 2 O at 1.84–1.88 Å, 2 Cl at 2.58 Å
Li ×1 at 0.7146 0.0000 0.7530; neighbours 2 O at 1.94–1.98 Å, 4 Cl at 2.65–2.67 Å
Li ×1 at 0.6768 0.0000 0.4358; neighbours 2 O at 1.82–1.87 Å, 2 Cl at 2.49 Å
Li ×1 at 0.7687 0.0000 0.0843; neighbours 2 O at 1.92–2.06 Å, 4 Cl at 2.63–2.65 Å
Li ×1 at 0.2068 0.0000 0.7407; neighbours 2 O at 1.92–2.01 Å, 4 Cl at 2.52–2.85 Å
Li ×1 at 0.2720 0.0000 0.0783; neighbours 2 O at 1.91–2.07 Å, 4 Cl at 2.58–2.71 Å
Li ×1 at 0.7588 0.0000 0.9173; neighbours 2 O at 1.89–1.94 Å, 4 Cl at 2.70–2.75 Å
Li ×1 at 0.7364 0.0000 0.5941; neighbours 2 O at 1.84–1.94 Å, 4 Cl at 2.59–2.93 Å
Li ×1 at 0.8023 0.0000 0.2522; neighbours 2 O at 1.82–1.88 Å, 2 Cl at 2.76 Å
Li ×1 at 0.9911 0.5000 0.8285; neighbours 2 O at 1.89 Å, 3 Cl at 2.50–2.74 Å
Li ×1 at 0.9808 0.5000 0.4999; neighbours 2 O at 1.90 Å, 2 Cl at 2.53–2.89 Å
Li ×1 at 0.0398 0.5000 0.1603; neighbours 2 O at 1.90 Å, 3 Cl at 2.48–2.74 Å
Li ×1 at 0.5147 0.5000 0.9971; neighbours 2 O at 1.88 Å, 4 Cl at 2.64–2.75 Å
Li ×1 at 0.4605 0.5000 0.6626; neighbours 2 O at 1.88 Å, 4 Cl at 2.74–2.83 Å
Li ×1 at 0.5178 0.5000 0.3450; neighbours 2 O at 1.93 Å, 1 Cl at 2.49 Å
Cl ×1 at 0.4913 0.5000 0.8356; neighbours 12 Li at 2.58–2.85 Å
Cl ×1 at 0.4420 0.5000 0.4937; neighbours 9 Li at 2.49–2.93 Å
Cl ×1 at 0.5382 0.5000 0.1615; neighbours 11 Li at 2.58–2.76 Å
Cl ×1 at 0.0143 0.5000 0.0091; neighbours 11 Li at 2.48–2.89 Å
Cl ×1 at 0.9615 0.5000 0.6758; neighbours 10 Li at 2.50–2.89 Å
O ×1 at 0.9905 0.0000 0.8359; neighbours 6 Li at 1.89–2.01 Å
O ×1 at 0.9393 0.0000 0.5083; neighbours 5 Li at 1.82–1.90 Å
O ×1 at 0.0432 0.0000 0.1749; neighbours 6 Li at 1.88–2.07 Å
O ×1 at 0.5150 0.0000 0.9988; neighbours 6 Li at 1.88–1.94 Å
O ×1 at 0.4643 0.0000 0.6650; neighbours 6 Li at 1.88–1.98 Å
O ×1 at 0.5657 0.0000 0.3261; neighbours 5 Li at 1.82–1.93 Å
Volume 337.2 Å³ per formula unit, formation energy −2.014 eV/atom

---

### EuCuSn
Space group C2/m (No. 12), 12 atoms in the conventional cell
Cell: a = 10.861 Å, b = 4.588 Å, c = 7.645 Å, β = 132.34 °
Eu ×4 at 0.4443 0.0000 0.1856; neighbours 6 Cu at 3.15–3.60 Å, 6 Sn at 3.29–3.50 Å, 6 Eu at 3.76–4.59 Å
Cu ×4 at 0.3424 0.5000 0.7836; neighbours 3 Sn at 2.68–2.84 Å, 1 Cu at 2.72 Å, 6 Eu at 3.15–3.60 Å
Sn ×4 at 0.1705 0.0000 0.5998; neighbours 3 Cu at 2.68–2.84 Å, 1 Sn at 2.90 Å, 6 Eu at 3.29–3.50 Å
Volume 70.4 Å³ per formula unit, formation energy −0.475 eV/atom

---

### Nb3Se5Cl7
Space group P2_1/m (No. 11), 30 atoms in the conventional cell
Cell: a = 7.577 Å, b = 12.623 Å, c = 8.030 Å, β = 106.77 °
Nb ×4 at 0.0231 0.6101 0.5610; neighbours 4 Cl at 2.55–2.62 Å, 4 Se at 2.60–2.62 Å
Nb ×2 at 0.4053 0.7500 0.9794; neighbours 1 Se at 2.26 Å, 5 Cl at 2.32–2.71 Å
Se ×4 at 0.1856 0.5270 0.3442; neighbours 1 Se at 2.29 Å, 2 Nb at 2.60–2.62 Å
Se ×4 at 0.2881 0.4702 0.6270; neighbours 1 Se at 2.29 Å, 2 Nb at 2.61 Å
Se ×2 at 0.4299 0.7500 0.2667; neighbours 1 Nb at 2.26 Å
Cl ×2 at 0.9442 0.7500 0.3174; neighbours 2 Nb at 2.57 Å
Cl ×2 at 0.8229 0.7500 0.6481; neighbours 2 Nb at 2.55 Å
Cl ×2 at 0.2893 0.7500 0.6271; neighbours 3 Nb at 2.62–2.71 Å
Cl ×4 at 0.1462 0.6174 0.9014; neighbours 2 Nb at 2.52–2.62 Å
Cl ×4 at 0.6078 0.6161 0.9588; neighbours 1 Nb at 2.32 Å
Volume 367.7 Å³ per formula unit, formation energy −1.155 eV/atom

---

### Tb2Cu3Ga5
Space group P-4m2 (No. 115), 10 atoms in the conventional cell
Cell: a = 4.081 Å, c = 10.310 Å
Tb ×2 at 0.5000 0.0000 0.7437; neighbours 11 Ga at 3.12–3.79 Å, 6 Cu at 3.24–3.34 Å, 4 Tb at 4.08 Å
Ga ×2 at 0.0000 0.5000 0.8598; neighbours 3 Ga at 2.43–2.50 Å, 2 Cu at 2.50 Å, 4 Tb at 3.12 Å
Ga ×2 at 0.5000 0.0000 0.3763; neighbours 4 Cu at 2.41 Å, 1 Ga at 2.43 Å, 5 Tb at 3.14–3.79 Å
Ga ×1 at 0.5000 0.5000 0.0000; neighbours 4 Ga at 2.50 Å, 4 Cu at 2.89 Å, 4 Tb at 3.34 Å
Cu ×1 at 0.0000 0.0000 0.5000; neighbours 4 Ga at 2.41 Å, 4 Cu at 2.89 Å, 4 Tb at 3.24 Å
Cu ×1 at 0.0000 0.0000 0.0000; neighbours 8 Ga at 2.50–2.89 Å, 4 Tb at 3.34 Å
Cu ×1 at 0.5000 0.5000 0.5000; neighbours 4 Ga at 2.41 Å, 4 Cu at 2.89 Å, 4 Tb at 3.24 Å
Volume 171.7 Å³ per formula unit, formation energy −0.524 eV/atom